## Crystal structures (calculated, ±0.03 eV/atom)

### Li3TiF6
Space group C2/c (No. 15), 120 atoms in the conventional cell
Cell: a = 14.235 Å, b = 8.733 Å, c = 10.009 Å, β = 97.77 °
Li ×8 at 0.6405 0.3455 0.2818; neighbours 5 F at 1.90–2.18 Å
Li ×8 at 0.7970 0.8566 0.5718; neighbours 4 F at 1.83–1.89 Å
Li ×8 at 0.5159 0.8484 0.5171; neighbours 6 F at 1.90–2.30 Å
Li ×8 at 0.3299 0.1990 0.9541; neighbours 6 F at 1.87–2.29 Å
Li ×4 at 0.5000 0.6945 0.2500; neighbours 6 F at 1.93–2.20 Å
Ti ×8 at 0.3401 0.0020 0.7115; neighbours 6 F at 1.90–2.02 Å
Ti ×4 at 0.5000 0.5000 0.0000; neighbours 6 F at 1.90–2.00 Å
F ×8 at 0.5965 0.8405 0.6848; neighbours 2 Li at 1.90–1.95 Å, 1 Ti at 1.90 Å
F ×8 at 0.4227 0.3293 0.0611; neighbours 3 Li at 1.92–2.13 Å, 1 Ti at 2.00 Å
F ×8 at 0.4205 0.0099 0.0646; neighbours 3 Li at 1.92–2.29 Å, 1 Ti at 1.98 Å
F ×8 at 0.9251 0.0000 0.8279; neighbours 1 Ti at 1.90 Å, 2 Li at 1.90–2.20 Å
F ×8 at 0.7510 0.9755 0.1513; neighbours 3 Li at 1.83–2.11 Å, 1 Ti at 2.02 Å
F ×8 at 0.4253 0.3315 0.5712; neighbours 3 Li at 1.84–2.04 Å, 1 Ti at 2.00 Å
F ×8 at 0.2613 0.8452 0.1092; neighbours 2 Li at 1.89 Å, 1 Ti at 1.94 Å
F ×8 at 0.7316 0.8308 0.8849; neighbours 3 Li at 1.87–2.18 Å, 1 Ti at 1.99 Å
F ×8 at 0.5863 0.8351 0.1813; neighbours 3 Li at 1.93–2.30 Å, 1 Ti at 1.99 Å
Volume 102.7 Å³ per formula unit, formation energy −3.374 eV/atom

### Li3TiF6
Space group P-1 (No. 2), 10 atoms in the conventional cell
Cell: a = 4.938 Å, b = 4.982 Å, c = 5.464 Å, α = 90.01 °, β = 116.04 °, γ = 119.42 °
Li ×2 at 0.5792 0.7872 0.3910; neighbours 6 F at 1.85–2.35 Å
Li ×1 at 0.0000 0.5000 0.5000; neighbours 6 F at 1.97–2.06 Å
Ti ×1 at 0.0000 0.0000 0.0000; neighbours 6 F at 1.92–2.00 Å
F ×2 at 0.8635 0.7741 0.2525; neighbours 3 Li at 1.89–2.35 Å, 1 Ti at 1.92 Å
F ×2 at 0.1617 0.3876 0.2691; neighbours 3 Li at 1.85–2.20 Å, 1 Ti at 2.00 Å
F ×2 at 0.4923 0.1014 0.2714; neighbours 3 Li at 1.86–2.14 Å, 1 Ti at 2.00 Å
Volume 101.1 Å³ per formula unit, formation energy −3.360 eV/atom

### Li2TlF2
Space group P1 (No. 1), 20 atoms in the conventional cell
Cell: a = 6.265 Å, b = 7.860 Å, c = 8.066 Å, α = 62.77 °, β = 78.52 °, γ = 67.53 °
Li ×1 at 0.9940 0.4843 0.2773; neighbours 3 F at 1.81–1.86 Å
Li ×1 at 0.3671 0.4416 0.9993; neighbours 3 F at 1.80–1.82 Å
Li ×1 at 0.4296 0.5477 0.3404; neighbours 4 F at 1.77–1.97 Å
Li ×1 at 0.4219 0.2852 0.7816; neighbours 3 F at 1.82–1.87 Å
Li ×1 at 0.7974 0.2547 0.5271; neighbours 3 F at 1.81–1.85 Å
Li ×1 at 0.5013 0.7009 0.5130; neighbours 4 F at 1.82–1.91 Å
Li ×1 at 0.3756 0.1987 0.4237; neighbours 4 F at 1.78–1.93 Å
Li ×1 at 0.2560 0.0369 0.2764; neighbours 4 F at 1.80–1.93 Å
Tl ×1 at 0.8223 0.9901 0.1361; neighbours 3 F at 2.67–3.02 Å
Tl ×1 at 0.2170 0.9192 0.8367; neighbours 2 Tl at 3.20–3.27 Å
Tl ×1 at 0.9077 0.4038 0.8538; neighbours 2 F at 2.76–2.84 Å
Tl ×1 at 0.7547 0.7965 0.8950; neighbours 2 Tl at 3.20–3.27 Å
F ×1 at 0.3020 0.4639 0.2174; neighbours 4 Li at 1.80–1.93 Å
F ×1 at 0.2607 0.7810 0.3534; neighbours 3 Li at 1.77–1.90 Å, 1 Tl at 3.02 Å
F ×1 at 0.4605 0.5155 0.7553; neighbours 3 Li at 1.82–1.87 Å, 1 Tl at 2.76 Å
F ×1 at 0.4897 0.2793 0.5544; neighbours 4 Li at 1.81–1.97 Å
F ×1 at 0.7194 0.5336 0.4007; neighbours 4 Li at 1.81–1.92 Å
F ×1 at 0.5134 0.9568 0.4193; neighbours 3 Li at 1.78–1.90 Å, 1 Tl at 2.67 Å
F ×1 at 0.0732 0.2037 0.4044; neighbours 4 Li at 1.81–1.93 Å
F ×1 at 0.3365 0.2066 0.0347; neighbours 3 Li at 1.81–1.89 Å, 2 Tl at 2.84–2.93 Å
Volume 81.6 Å³ per formula unit, formation energy −2.220 eV/atom

### LiVF5
Space group P2/c (No. 13), 14 atoms in the conventional cell
Cell: a = 6.509 Å, b = 3.816 Å, c = 9.289 Å, β = 133.08 °
Li ×2 at 0.0000 0.5249 0.7500; neighbours 4 F at 1.83–1.90 Å
V ×2 at 0.5000 0.7550 0.2500; neighbours 6 F at 1.77–1.93 Å
F ×2 at 0.5000 0.2492 0.2500; neighbours 2 V at 1.89–1.93 Å
F ×4 at 0.3042 0.7376 0.9946; neighbours 1 V at 1.77 Å, 1 Li at 1.90 Å
F ×4 at 0.1722 0.2465 0.6976; neighbours 1 Li at 1.83 Å, 1 V at 1.84 Å
Volume 84.3 Å³ per formula unit, formation energy −2.993 eV/atom